## M3Ga2Ge3O12 in Ia-3d (No. 230): M = Mg, Ca and Sr (computed, ±0.7 kcal/mol per atom)

| compound | a (Å) | formation energy (kcal/mol) |
| --- | --- | --- |
| Mg3Ga2Ge3O12 | 11.817 | -1109 |
| Ca3Ga2Ge3O12 | 12.207 | -1214 |
| Sr3Ga2Ge3O12 | 12.490 | -1185 |

## Ca3Ga2Z3O12 in Ia-3d (No. 230): Z = Si, Ge and Sn (±0.03 eV/atom)

| compound | a (Å) | Z–O distance (Å) | formation energy from the elements (eV/atom) |
| --- | --- | --- | --- |
| Ca3Ga2Si3O12 | 11.937 | 1.64 | -3.149 |
| Ca3Ga2Ge3O12 | 12.207 | 1.76 | -2.632 |
| Ca3Ga2Sn3O12 | 12.678 | 1.94 | -2.417 |

## HoE3 in Pm-3m (No. 221): E = Al, Ga and In (±5 kJ/mol per atom)

compound  a (Å)  volume per formula unit (Å³)  shortest distance from E (Å)  energy of formation (kJ/mol)
HoAl3     4.210  74.6                          2.98                          -188
HoGa3     4.200  74.1                          2.97                          -240
HoIn3     4.547  94.0                          3.22                          -208